# Polymorphs of Ca2W3O8 (calculated, ±8 kJ/mol)

1) Cm, 162.0 Å³ per formula unit, energy above the lowest 0.0 kJ/mol
   Ca: 6 O at 2.20–2.67 Å
   W: 6 O at 1.98–2.18 Å, 2 W at 2.56–2.69 Å
   O: 2 to 3 W at 1.98–2.18 Å, 1 to 2 Ca at 2.20–2.67 Å
2) P6_3mc, 172.0 Å³ per formula unit, energy above the lowest 113.4 kJ/mol
   Ca: 4 to 6 O at 2.10–2.48 Å
   W: 6 O at 2.00–2.12 Å, 2 W at 2.64 Å
   O: 2 to 3 W at 2.00–2.12 Å, 0 to 2 Ca at 2.10–2.48 Å

# Polymorphs of Ca2WO5 (±1.2 kcal/mol)

1) Ima2, 114.2 Å³ per formula unit, relative energy 49.4 kcal/mol
   Ca: 7 O at 2.24–3.09 Å
   W: 6 O at 1.82–2.19 Å
   O: 2 to 4 Ca at 2.24–3.09 Å, 0 to 2 W at 1.82–2.19 Å

2) P2_1, 102.4 Å³ per formula unit, relative energy 2.4 kcal/mol
   Ca: 7 O at 2.29–2.83 Å
   W: 6 O at 1.86–2.14 Å
   O: 1 to 2 W at 1.86–2.14 Å, 2 to 3 Ca at 2.29–2.83 Å

3) P2_1, 100.5 Å³ per formula unit, relative energy 0.0 kcal/mol
   Ca: 7 to 9 O at 2.28–3.14 Å
   W: 6 O at 1.79–2.24 Å
   O: 1 to 2 W at 1.79–2.24 Å, 2 to 4 Ca at 2.28–3.14 Å

# Polymorphs of Ca2ZnH4As2O10 (±3 kcal/mol)

a) P-1, 196.8 Å³ per formula unit, energy above the lowest 0.0 kcal/mol; a = 5.552 Å, b = 5.882 Å, c = 6.946 Å, α = 108.2 °, β = 97.2 °, γ = 109.2 °
   Ca: 8 O at 2.35–2.80 Å
   Zn: 6 O at 2.02–2.14 Å
   As: 4 O at 1.66–1.70 Å
   H: 1 O at 0.99 Å
   O: 0 to 1 As at 1.66–1.70 Å, 0 to 1 Zn at 2.02–2.14 Å, 1 to 2 Ca at 2.35–2.80 Å, 0 to 2 H at 0.99 Å
b) P2_1/c, 199.3 Å³ per formula unit, energy above the lowest 0.7 kcal/mol; a = 5.807 Å, b = 12.846 Å, c = 5.617 Å, β = 107.9 °
   Ca: 8 O at 2.36–3.04 Å
   Zn: 6 O at 2.06–2.22 Å
   As: 4 O at 1.66–1.70 Å
   H: 1 O at 0.98–1.00 Å
   O: 0 to 2 H at 0.98–1.00 Å, 0 to 1 Zn at 2.06–2.22 Å, 1 to 2 Ca at 2.36–3.04 Å, 0 to 1 As at 1.66–1.70 Å

# Polymorphs of Ca2ZnIn (±7 meV/atom)

1) Fm-3m, 106.3 Å³ per formula unit, relative energy 0 meV/atom; a = 7.519 Å
   Ca (0.750, 0.750, 0.750): 4 In at 3.26 Å, 4 Zn at 3.26 Å, 6 Ca at 3.76 Å
   Zn (0.500, 0.000, 0.500): 8 Ca at 3.26 Å
   In (0.500, 0.000, 0.000): 8 Ca at 3.26 Å

2) P4/mmm, 106.3 Å³ per formula unit, relative energy 5 meV/atom; a = 5.354 Å, c = 3.710 Å
   Ca (0.500, 0.000, 0.000): 4 Zn at 3.26 Å, 4 In at 3.26 Å, 6 Ca at 3.71–3.79 Å
   Zn (0.500, 0.500, 0.500): 8 Ca at 3.26 Å
   In (0.000, 0.000, 0.500): 8 Ca at 3.26 Å